# Lowest-energy products of mixtures of solids, 0 K (computed)

2 PmBr3 + 3 Ca ⟶ 2 Pm + 3 CaBr2   -4.38 ± 0.2 eV
LaCl3 + Mn: no products of lower energy found
Na2Te + Nd ⟶ 2 Na + NdTe   -0.05 ± 0.15 eV
Sc2O3 + Th: no products of lower energy found
3 NbCl5 + 5 Er ⟶ 3 Nb + 5 ErCl3   -25.08 ± 0.5 eV
ThBr4 + HBr: no products of lower energy found
PmBr3 + Cr: no products of lower energy found
TcI4 + 2 Co ⟶ Tc + 2 CoI2   -1.20 ± 0.14 eV

---

3 HgCl2 + 2 Er = 3 Hg + 2 ErCl3   -1250 ± 20 kJ/mol
4 ReF7 + Pt = PtF4 + 4 ReF6   -211 ± 60 kJ/mol

---

ThBr4 + WBr4: no products of lower energy found
GaF3 + Pu = Ga + PuF3   -451 ± 10 kJ/mol
Tb2Se3 + Mn: no products of lower energy found
ZrBr4 + OsBr4: no products of lower energy found

---

6 SbCl3 + 11 Co → 9 CoCl2 + 2 CoSb3   -656 ± 70 kJ/mol
AcBr3 + Cd: no products of lower energy found
AlCl3 + SnCl4: no products of lower energy found